Crystal structures (computed, ±5 kJ/mol per atom)

### TiReSi
Space group P-62m (No. 189), 9 atoms in the conventional cell
Cell: a = 6.763 Å, c = 3.232 Å
Ti ×3 at 0.4022 0.4022 0.5000; neighbours 5 Si at 2.62–2.72 Å, 6 Re at 2.79–2.89 Å, 6 Ti at 3.23–3.57 Å
Re ×3 at 0.7384 0.7384 0.0000; neighbours 4 Si at 2.40–2.53 Å, 6 Ti at 2.79–2.89 Å, 4 Re at 3.06–3.23 Å
Si ×2 at 0.6667 0.3333 0.0000; neighbours 3 Re at 2.53 Å, 6 Ti at 2.62 Å
Si ×1 at 0.0000 0.0000 0.5000; neighbours 6 Re at 2.40 Å, 3 Ti at 2.72 Å
Volume 42.7 Å³ per formula unit, formation energy -204 kJ/mol

### TiH48Si7C16O2
Space group P-1 (No. 2), 148 atoms in the conventional cell
Cell: a = 9.977 Å, b = 9.994 Å, c = 15.275 Å, α = 88.85 °, β = 80.37 °, γ = 87.70 °
Ti: neighbours 2 O at 1.78 Å, 2 C at 2.09 Å
Si: neighbours 0 to 1 O at 1.68 Å, 1 to 3 Si at 2.34–2.38 Å, 0 to 3 C at 1.87–1.89 Å
H: neighbours 1 C at 1.09 Å
C: neighbours 3 H at 1.09 Å, 0 to 1 Si at 1.87–1.89 Å, 0 to 1 Ti at 2.09 Å
O: neighbours 1 Si at 1.68 Å, 1 Ti at 1.78 Å
Volume 750.1 Å³ per formula unit, formation energy -2049 kJ/mol

### MgCuMnV4O12
Space group P1 (No. 1), 19 atoms in the conventional cell
Cell: a = 5.743 Å, b = 6.747 Å, c = 6.815 Å, α = 78.34 °, β = 72.14 °, γ = 75.59 °
Mg ×1 at 0.6989 0.7435 0.3014; neighbours 5 O at 2.01–2.15 Å
Mn ×1 at 0.2575 0.9189 0.0796; neighbours 6 O at 2.05–2.22 Å
V ×1 at 0.7126 0.5918 0.8540; neighbours 5 O at 1.66–2.22 Å
V ×1 at 0.2587 0.7770 0.6349; neighbours 5 O at 1.69–2.72 Å
V ×1 at 0.7311 0.2170 0.3644; neighbours 5 O at 1.61–2.67 Å
V ×1 at 0.2421 0.3936 0.1743; neighbours 4 O at 1.63–1.80 Å
Cu ×1 at 0.7864 0.0736 0.8779; neighbours 4 O at 1.96–2.08 Å
O ×1 at 0.6665 0.7980 0.0088; neighbours 1 V at 1.83 Å, 1 Mg at 2.01 Å, 1 Cu at 2.08 Å, 1 Mn at 2.22 Å
O ×1 at 0.7710 0.3470 0.9602; neighbours 2 V at 1.66–2.67 Å, 1 Cu at 2.01 Å
O ×1 at 0.1643 0.9662 0.7873; neighbours 1 V at 1.69 Å, 1 Cu at 2.05 Å, 1 Mn at 2.16 Å
O ×1 at 0.5819 0.6556 0.6173; neighbours 2 V at 1.81–1.91 Å, 1 Mg at 2.06 Å
O ×1 at 0.7048 0.1451 0.6097; neighbours 1 V at 1.61 Å, 1 Cu at 1.96 Å
O ×1 at 0.0425 0.6271 0.6916; neighbours 2 V at 1.70–1.92 Å
O ×1 at 0.9111 0.4321 0.2936; neighbours 2 V at 1.80–1.89 Å, 1 Mg at 2.15 Å
O ×1 at 0.3157 0.8760 0.3761; neighbours 1 V at 1.72 Å, 1 Mn at 2.10 Å, 1 Mg at 2.10 Å
O ×1 at 0.4156 0.3274 0.3609; neighbours 2 V at 1.77 Å
O ×1 at 0.8589 0.9926 0.2518; neighbours 1 V at 1.73 Å, 1 Mg at 2.03 Å, 1 Mn at 2.21 Å
O ×1 at 0.3110 0.6139 0.0215; neighbours 3 V at 1.69–2.72 Å, 1 Mn at 2.10 Å
O ×1 at 0.3194 0.2136 0.0247; neighbours 1 V at 1.63 Å, 1 Mn at 2.05 Å
Volume 241.2 Å³ per formula unit, formation energy -4128 kJ/mol

### Zn2CdN2
Space group P1 (No. 1), 10 atoms in the conventional cell
Cell: a = 5.520 Å, b = 5.600 Å, c = 6.248 Å, α = 89.47 °, β = 64.85 °, γ = 86.43 °
Zn ×1 at 0.0162 0.4045 0.5239; neighbours 3 N at 1.98–2.03 Å
Zn ×1 at 0.6190 0.9546 0.4339; neighbours 4 N at 2.02–2.16 Å
Zn ×1 at 0.6294 0.7377 0.9311; neighbours 2 N at 1.82–1.84 Å
Zn ×1 at 0.1119 0.9209 0.4424; neighbours 4 N at 1.98–2.19 Å
Cd ×1 at 0.1110 0.1904 0.9633; neighbours 2 N at 2.02 Å
Cd ×1 at 0.5700 0.4568 0.4204; neighbours 4 N at 2.16–2.50 Å
N ×1 at 0.2605 0.1839 0.6061; neighbours 3 Zn at 1.99–2.19 Å, 2 Cd at 2.02–2.28 Å
N ×1 at 0.9208 0.1824 0.3201; neighbours 2 Cd at 2.02–2.26 Å, 3 Zn at 2.03–2.08 Å
N ×1 at 0.7911 0.7076 0.6067; neighbours 4 Zn at 1.84–2.16 Å, 1 Cd at 2.50 Å
N ×1 at 0.4702 0.7611 0.2520; neighbours 3 Zn at 1.82–2.02 Å, 1 Cd at 2.16 Å
Volume 87.2 Å³ per formula unit, formation energy 115 kJ/mol

Ti2LRe, L = Mn, Fe, Ni and Cu, space group Fm-3m (No. 225)

compound,a (Å),volume per formula unit (Å³),L–Ti distance (Å),formation energy (kJ/mol)
Ti2MnRe,6.148,58.1,2.66,-92
Ti2FeRe,6.089,56.5,2.64,-113
Ti2NiRe,6.110,57.0,2.65,-143
Ti2CuRe,6.166,58.6,2.67,-77